# Relaxed crystal structure (calculated, from a machine-learned potential, ±3 kJ/mol per atom)

### YBiO3
Space group P2_12_12_1 (No. 19), 20 atoms in the conventional cell
Cell: a = 5.468 Å, b = 5.621 Å, c = 10.298 Å
Y ×4 at 0.7958 0.4420 0.2462; neighbours 6 O at 2.19–2.44 Å
Bi ×4 at 0.7370 0.9865 0.9948; neighbours 5 O at 2.11–2.57 Å
O ×4 at 0.4681 0.7838 0.8907; neighbours 2 Bi at 2.15–2.30 Å, 2 Y at 2.29–2.34 Å
O ×4 at 0.0606 0.2174 0.1246; neighbours 2 Y at 2.19–2.29 Å, 2 Bi at 2.28–2.57 Å
O ×4 at 0.9477 0.8849 0.8328; neighbours 1 Bi at 2.11 Å, 2 Y at 2.29–2.44 Å
Volume 79.1 Å³ per formula unit, formation energy -1193 kJ/mol